# Relaxed crystal structures (computed, ±1.5 kcal/mol per atom)

### YLuTh2Rh16B16
Space group Pmm2 (No. 25), 36 atoms in the conventional cell
Cell: a = 5.307 Å, b = 5.308 Å, c = 14.905 Å
Y ×1 at 0.0000 0.5000 0.1242
Lu ×1 at 0.5000 0.0000 0.8757
Th ×1 at 0.5000 0.0000 0.3742
Th ×1 at 0.0000 0.5000 0.6259
B ×2 at 0.0000 0.8299 0.8030
B ×2 at 0.0000 0.8316 0.2969
B ×2 at 0.8325 0.0000 0.5513
B ×2 at 0.8298 0.0000 0.0484
B ×2 at 0.5000 0.6682 0.7030
B ×2 at 0.5000 0.6695 0.1971
B ×2 at 0.6708 0.5000 0.9509
B ×2 at 0.6677 0.5000 0.4493
Rh ×2 at 0.0000 0.2506 0.9477
Rh ×2 at 0.0000 0.2495 0.4468
Rh ×2 at 0.2510 0.0000 0.7017
Rh ×2 at 0.2503 0.0000 0.1942
Rh ×2 at 0.5000 0.2504 0.5536
Rh ×2 at 0.5000 0.2484 0.0507
Rh ×2 at 0.2503 0.5000 0.8058
Rh ×2 at 0.2496 0.5000 0.2996
Volume 419.8 Å³ per formula unit, formation energy -478 kcal/mol

### Mg6HfNb
Space group Amm2 (No. 38), 16 atoms in the conventional cell
Cell: a = 5.045 Å, b = 5.916 Å, c = 11.343 Å
Hf ×2 at 0.5000 0.5000 0.1731
Mg ×4 at 0.5000 0.2498 0.4239
Mg ×4 at 0.0000 0.7546 0.0831
Mg ×2 at 0.0000 0.0000 0.3158
Mg ×2 at 0.0000 0.5000 0.3244
Nb ×2 at 0.5000 0.0000 0.1718
Volume 169.3 Å³ per formula unit, formation energy 42 kcal/mol

### RhGe4
Space group P3_121 (No. 152), 15 atoms in the conventional cell
Cell: a = 6.163 Å, c = 7.788 Å
Ge ×3 at 0.0771 0.0000 0.8333
Ge ×3 at 0.6162 0.0000 0.8333
Ge ×6 at 0.2651 0.7775 0.6121
Rh ×3 at 0.3168 0.0000 0.3333
Volume 85.4 Å³ per formula unit, formation energy -21 kcal/mol

### Li3Ni4NbO8
Space group C2/m (No. 12), 32 atoms in the conventional cell
Cell: a = 10.141 Å, b = 5.945 Å, c = 5.935 Å, β = 125.78 °
Li ×2 at 0.5000 0.5000 0.0000
Li ×4 at 0.2500 0.7500 0.0000
Nb ×2 at 0.5000 0.0000 0.5000
Ni ×2 at 0.5000 0.0000 0.0000
Ni ×4 at 0.7500 0.2500 0.5000
Ni ×2 at 0.0000 0.0000 0.5000
O ×4 at 0.2390 0.5000 0.7374
O ×4 at 0.7499 0.5000 0.7332
O ×8 at 0.0020 0.2609 0.7411
Volume 145.2 Å³ per formula unit, formation energy -702 kcal/mol

### Na6In4Si3S3O24
Space group P1 (No. 1), 120 atoms in the conventional cell
Cell: a = 8.976 Å, b = 8.977 Å, c = 22.120 Å, α = 89.46 °, β = 89.89 °, γ = 60.03 °
Na: neighbours 5 to 8 O at 2.25–3.05 Å
In: neighbours 6 to 7 O at 2.00–2.70 Å
Si: neighbours 4 O at 1.60–1.67 Å
S: neighbours 4 O at 1.44–1.49 Å
O: neighbours 0 to 1 Si at 1.60–1.67 Å, 1 to 2 In at 2.00–2.70 Å, 0 to 3 Na at 2.25–3.05 Å, 0 to 1 S at 1.44–1.49 Å
Volume 514.7 Å³ per formula unit, formation energy -2013 kcal/mol

### Hg2GeO4
Space group Fddd (No. 70), 56 atoms in the conventional cell, origin choice 2
Cell: a = 6.609 Å, b = 10.553 Å, c = 11.450 Å
Hg ×16 at 0.8750 0.5518 0.8750
Ge ×8 at 0.8750 0.8750 0.8750
O ×32 at 0.7305 0.7692 0.7914
Volume 99.8 Å³ per formula unit, formation energy -181 kcal/mol